# Relaxed crystal structures (computed, machine-learned potential, ±5 kJ/mol per atom)

B4N2O11
Space group P2_1 (No. 4), 34 atoms in the conventional cell
Cell: a = 5.631 Å, b = 10.356 Å, c = 7.650 Å, β = 91.07 °
B ×2 at 0.4644 0.2005 0.1399
B ×2 at 0.0534 0.3043 0.4538
B ×2 at 0.4169 0.1486 0.4411
B ×2 at 0.0114 0.2450 0.1433
N ×2 at 0.6327 0.5832 0.2615
N ×2 at 0.9745 0.4675 0.6611
O ×2 at 0.6217 0.2470 0.0192
O ×2 at 0.0738 0.4520 0.5204
O ×2 at 0.4627 0.0527 0.5628
O ×2 at 0.8549 0.1919 0.0211
O ×2 at 0.5644 0.5073 0.1619
O ×2 at 0.5264 0.1303 0.2842
O ×2 at 0.2389 0.2308 0.0930
O ×2 at 0.2788 0.2519 0.4737
O ×2 at 0.9376 0.3027 0.2906
O ×2 at 0.8821 0.2640 0.5926
O ×2 at 0.8674 0.3653 0.7142
Volume 223.0 Å³ per formula unit, formation energy -2229 kJ/mol

Sr2CrBiO6
Space group Fm-3m (No. 225), 40 atoms in the conventional cell
Cell: a = 8.009 Å
Sr ×8 at 0.2500 0.2500 0.2500
Cr ×4 at 0.0000 0.0000 0.5000
Bi ×4 at 0.0000 0.5000 0.5000
O ×24 at 0.7542 0.0000 0.5000
Volume 128.4 Å³ per formula unit, formation energy -2183 kJ/mol
Same arrangement of atoms: Sr2YbReO6, Rb2NaPrI6, Cs2LiInF6, Sr2ZrSnO6

Na10Zn3Hf5P12O48
Space group P1 (No. 1), 234 atoms in the conventional cell
Cell: a = 8.890 Å, b = 15.365 Å, c = 21.912 Å, α = 90.03 °, β = 90.05 °, γ = 90.02 °
Na: neighbours 6 to 9 O at 2.26–3.05 Å
Hf: neighbours 6 O at 1.99–2.15 Å
Zn: neighbours 6 O at 1.96–2.31 Å
P: neighbours 4 O at 1.49–1.57 Å
O: neighbours 1 P at 1.49–1.57 Å, 0 to 1 Hf at 1.99–2.15 Å, 0 to 1 Zn at 1.96–2.31 Å, 0 to 3 Na at 2.26–3.05 Å
Volume 997.6 Å³ per formula unit, formation energy -21018 kJ/mol

CoVH14O8F4
Space group P-1 (No. 2), 112 atoms in the conventional cell
Cell: a = 6.418 Å, b = 10.935 Å, c = 13.991 Å, α = 88.39 °, β = 88.12 °, γ = 80.09 °
V ×2 at 0.4926 0.2388 0.2644
V ×2 at 0.4856 0.7352 0.2421
Co ×1 at 0.0000 0.0000 0.0000
Co ×1 at 0.0000 0.5000 0.0000
Co ×1 at 0.0000 0.5000 0.5000
Co ×1 at 0.0000 0.0000 0.5000
H ×2 at 0.6016 0.0969 0.0641
H ×2 at 0.5957 0.1063 0.9525
H ×2 at 0.0430 0.8406 0.8549
H ×2 at 0.8048 0.8544 0.8878
H ×2 at 0.8176 0.8637 0.1336
H ×2 at 0.0453 0.8763 0.1702
H ×2 at 0.6695 0.6897 0.0428
H ×2 at 0.6091 0.6256 0.9504
H ×2 at 0.7833 0.3478 0.9128
H ×2 at 0.9244 0.2711 0.9901
H ×2 at 0.0496 0.4104 0.1817
H ×2 at 0.8858 0.5351 0.1854
H ×2 at 0.8016 0.3717 0.3787
H ×2 at 0.0413 0.3554 0.3460
H ×2 at 0.5987 0.6074 0.4530
H ×2 at 0.5961 0.5903 0.5647
H ×2 at 0.8171 0.3508 0.6224
H ×2 at 0.0439 0.3590 0.6625
H ×2 at 0.8952 0.0301 0.6851
H ×2 at 0.0692 0.9086 0.6836
H ×2 at 0.7462 0.8478 0.5431
H ×2 at 0.9128 0.7700 0.4751
H ×2 at 0.6216 0.1293 0.4535
H ×2 at 0.6619 0.1835 0.5526
H ×2 at 0.5440 0.9674 0.3050
H ×2 at 0.6944 0.8741 0.3659
H ×2 at 0.6864 0.3941 0.1376
H ×2 at 0.4772 0.4674 0.1771
O ×2 at 0.6839 0.0732 0.0056
O ×2 at 0.9466 0.8567 0.9104
O ×2 at 0.9551 0.8838 0.1149
O ×2 at 0.7134 0.6209 0.0001
O ×2 at 0.8463 0.3528 0.9744
O ×2 at 0.9415 0.4645 0.1449
O ×2 at 0.9440 0.3732 0.4009
O ×2 at 0.6846 0.5736 0.5066
O ×2 at 0.9602 0.3633 0.6049
O ×2 at 0.9835 0.9709 0.6435
O ×2 at 0.8275 0.8520 0.4835
O ×2 at 0.7064 0.1141 0.5101
O ×2 at 0.6300 0.8855 0.3037
O ×2 at 0.5397 0.3865 0.1522
O ×2 at 0.3741 0.6294 0.1967
O ×2 at 0.4550 0.1410 0.3502
F ×2 at 0.4400 0.1488 0.1551
F ×2 at 0.7899 0.1887 0.2394
F ×2 at 0.5587 0.3670 0.3446
F ×2 at 0.2118 0.3310 0.2552
F ×2 at 0.7702 0.6472 0.2559
F ×2 at 0.4254 0.6964 0.3759
F ×2 at 0.2430 0.8656 0.2458
F ×2 at 0.5803 0.8066 0.1239
Volume 241.6 Å³ per formula unit, formation energy -4099 kJ/mol

FePO4F
Space group P1 (No. 1), 14 atoms in the conventional cell
Cell: a = 5.678 Å, b = 6.137 Å, c = 7.592 Å, α = 66.34 °, β = 70.68 °, γ = 80.65 °
Fe ×1 at 0.7893 0.0470 0.1213
Fe ×1 at 0.1217 0.1365 0.3412
P ×1 at 0.8498 0.6497 0.5284
P ×1 at 0.3674 0.2701 0.5855
O ×1 at 0.1814 0.2103 0.8113
O ×1 at 0.5763 0.7038 0.9920
O ×1 at 0.1875 0.3396 0.4493
O ×1 at 0.9617 0.0726 0.8600
O ×1 at 0.3600 0.6779 0.0164
O ×1 at 0.0319 0.8171 0.5172
O ×1 at 0.8977 0.2319 0.2080
O ×1 at 0.7939 0.7362 0.3271
F ×1 at 0.4388 0.1043 0.1562
F ×1 at 0.4424 0.0030 0.5861
Volume 114.3 Å³ per formula unit, formation energy -897 kJ/mol

Na2Co2O3
Space group P2_1/c (No. 14), 14 atoms in the conventional cell
Cell: a = 5.828 Å, b = 5.797 Å, c = 6.000 Å, β = 118.96 °
Na ×4 at 0.1326 0.6528 0.4014
Co ×4 at 0.3414 0.3754 0.0837
O ×2 at 0.0000 0.5000 0.0000
O ×4 at 0.3519 0.0852 0.2508
Volume 88.7 Å³ per formula unit, formation energy -918 kJ/mol

NaMg6C
Space group P1 (No. 1), 8 atoms in the conventional cell
Cell: a = 3.229 Å, b = 5.758 Å, c = 10.951 Å, α = 75.46 °, β = 82.98 °, γ = 74.37 °
Na ×1 at 0.5920 0.8218 0.4304
Mg ×1 at 0.6582 0.2642 0.9298
Mg ×1 at 0.4030 0.7949 0.9023
Mg ×1 at 0.0815 0.2092 0.1635
Mg ×1 at 0.8501 0.7138 0.1369
Mg ×1 at 0.0990 0.5803 0.6996
Mg ×1 at 0.8308 0.1369 0.6542
C ×1 at 0.4853 0.4790 0.0833
Volume 189.5 Å³ per formula unit, formation energy 219 kJ/mol

CoEu2O4
Space group I4/mmm (No. 139), 14 atoms in the conventional cell
Cell: a = 3.728 Å, c = 12.191 Å
Eu ×4 at 0.0000 0.0000 0.3621
Co ×2 at 0.5000 0.5000 0.5000
O ×4 at 0.0000 0.0000 0.1798
O ×4 at 0.5000 0.0000 0.5000
Volume 84.7 Å³ per formula unit, formation energy -1814 kJ/mol
Same arrangement of atoms: Sr2VO4, Eu2ZrO4, AgLa2O4, CoNd2O4